# Relaxed crystal structures (computed, from a machine-learned potential, ±5 kJ/mol per atom)

Li2CrVP2O8F2
Space group P-1 (No. 2), 16 atoms in the conventional cell
Cell: a = 5.120 Å, b = 5.259 Å, c = 7.164 Å, α = 107.01 °, β = 108.44 °, γ = 98.22 °
Li ×2 at 0.7284 0.3783 0.8048; neighbours 1 F at 1.89 Å, 4 O at 2.00–2.18 Å
V ×1 at 0.0000 0.0000 0.0000; neighbours 4 O at 1.93–2.00 Å, 2 F at 1.99 Å
Cr ×1 at 0.0000 0.0000 0.5000; neighbours 2 F at 1.93 Å, 4 O at 1.95 Å
P ×2 at 0.3201 0.6385 0.7607; neighbours 4 O at 1.51–1.55 Å
O ×2 at 0.6299 0.7602 0.9199; neighbours 1 P at 1.54 Å, 1 V at 1.93 Å, 1 Li at 2.13 Å
O ×2 at 0.2466 0.7807 0.6027; neighbours 1 P at 1.51 Å, 1 Cr at 1.95 Å
O ×2 at 0.3117 0.3360 0.6581; neighbours 1 P at 1.53 Å, 1 Cr at 1.96 Å, 1 Li at 2.00 Å
O ×2 at 0.8785 0.3376 0.1133; neighbours 1 P at 1.55 Å, 1 V at 2.00 Å, 2 Li at 2.12–2.18 Å
F ×2 at 0.1288 0.9323 0.2690; neighbours 1 Li at 1.89 Å, 1 Cr at 1.93 Å, 1 V at 1.99 Å
Volume 169.0 Å³ per formula unit, formation energy -4202 kJ/mol

CsNiCrF6
Space group Imma (No. 74), 36 atoms in the conventional cell
Cell: a = 7.226 Å, b = 7.245 Å, c = 10.252 Å
Cs ×4 at 0.5000 0.2500 0.6198; neighbours 18 F at 3.03–3.67 Å
Cr ×4 at 0.0000 0.0000 0.5000; neighbours 6 F at 1.89–1.92 Å
Ni ×4 at 0.2500 0.2500 0.2500; neighbours 6 F at 1.96–2.00 Å
F ×4 at 0.0000 0.2500 0.5614; neighbours 2 Cr at 1.92 Å, 3 Cs at 3.27–3.66 Å
F ×4 at 0.5000 0.7500 0.6757; neighbours 2 Ni at 1.96 Å, 3 Cs at 3.03–3.67 Å
F ×16 at 0.3121 0.9513 0.8768; neighbours 1 Cr at 1.89 Å, 1 Ni at 2.00 Å, 3 Cs at 3.13–3.67 Å
Volume 134.2 Å³ per formula unit, formation energy -2469 kJ/mol

YCo3
Space group P6_3/mmc (No. 194), 24 atoms in the conventional cell
Cell: a = 5.007 Å, c = 16.187 Å
Y ×4 at 0.6667 0.3333 0.4604; neighbours 12 Co at 2.89–3.08 Å, 4 Y at 3.16–3.41 Å
Y ×2 at 0.6667 0.3333 0.2500; neighbours 18 Co at 2.89–3.19 Å, 2 Y at 3.41 Å
Co ×12 at 0.8334 0.6668 0.8717; neighbours 7 Co at 2.44–2.53 Å, 5 Y at 2.89–3.19 Å
Co ×2 at 0.6667 0.3333 0.7500; neighbours 9 Co at 2.44–2.89 Å, 3 Y at 2.89 Å
Co ×2 at 0.0000 0.0000 0.7500; neighbours 9 Co at 2.44–2.89 Å, 3 Y at 2.89 Å
Co ×2 at 0.0000 0.0000 0.0000; neighbours 6 Co at 2.53 Å, 6 Y at 2.96 Å
Volume 58.6 Å³ per formula unit, formation energy -66 kJ/mol